## Crystal structures (calculated, ±0.7 kcal/mol per atom)

MgSn2O4
Space group P1 (No. 1), 14 atoms in the conventional cell
Cell: a = 6.147 Å, b = 6.147 Å, c = 7.722 Å, α = 67.70 °, β = 67.10 °, γ = 60.49 °
Mg ×1 at 0.9153 0.9137 0.2510; neighbours 6 O at 2.02–2.35 Å
Mg ×1 at 0.3756 0.3763 0.3698; neighbours 6 O at 2.05–2.18 Å
Sn ×1 at 0.7803 0.7882 0.6874; neighbours 3 O at 2.07–2.17 Å
Sn ×1 at 0.8778 0.3780 0.3636; neighbours 6 O at 2.01–2.16 Å
Sn ×1 at 0.3522 0.3444 0.9759; neighbours 3 O at 2.10–2.17 Å
Sn ×1 at 0.3775 0.8785 0.3635; neighbours 6 O at 2.01–2.16 Å
O ×1 at 0.6897 0.1388 0.4870; neighbours 2 Sn at 2.04–2.08 Å, 2 Mg at 2.06–2.28 Å
O ×1 at 0.5921 0.5894 0.2270; neighbours 2 Sn at 2.01 Å, 1 Mg at 2.05 Å
O ×1 at 0.1360 0.6926 0.4876; neighbours 2 Sn at 2.04–2.07 Å, 2 Mg at 2.06–2.29 Å
O ×1 at 0.6804 0.6842 0.4986; neighbours 3 Sn at 2.09–2.17 Å, 1 Mg at 2.35 Å
O ×1 at 0.1268 0.1229 0.1709; neighbours 1 Mg at 2.04 Å, 3 Sn at 2.16–2.17 Å
O ×1 at 0.5738 0.1120 0.1788; neighbours 2 Mg at 2.02–2.18 Å, 2 Sn at 2.09 Å
O ×1 at 0.1570 0.1610 0.5097; neighbours 2 Sn at 2.03 Å, 1 Mg at 2.06 Å
O ×1 at 0.1155 0.5702 0.1791; neighbours 2 Mg at 2.02–2.18 Å, 2 Sn at 2.09 Å
Volume 113.7 Å³ per formula unit, formation energy -334 kcal/mol

---

MgSnO2
Space group C2/m (No. 12), 32 atoms in the conventional cell
Cell: a = 15.874 Å, b = 3.339 Å, c = 9.804 Å, β = 96.00 °
Mg ×4 at 0.1865 0.0000 0.9360; neighbours 4 O at 1.92–2.08 Å
Mg ×4 at 0.1715 0.5000 0.2262; neighbours 4 O at 1.94–2.07 Å
Sn ×4 at 0.0072 0.0000 0.7908; neighbours 3 O at 2.00–2.15 Å
Sn ×4 at 0.1558 0.5000 0.5925; neighbours 3 O at 2.07–2.19 Å
O ×4 at 0.4612 0.0000 0.3320; neighbours 3 Sn at 2.07–2.15 Å
O ×4 at 0.3829 0.5000 0.7284; neighbours 2 Mg at 1.95 Å, 1 Sn at 2.00 Å
O ×4 at 0.3170 0.0000 0.9686; neighbours 4 Mg at 1.92–2.06 Å
O ×4 at 0.1986 0.0000 0.7269; neighbours 2 Mg at 2.07 Å, 2 Sn at 2.19 Å
Volume 64.6 Å³ per formula unit, formation energy -190 kcal/mol

---

## Crystal structures (±0.03 eV per atom)

Mg3Sn2O7
Space group Cmc2_1 (No. 36), 48 atoms in the conventional cell
Cell: a = 18.282 Å, b = 5.281 Å, c = 5.392 Å
Mg ×4 at 0.5000 0.7584 0.7146; neighbours 4 O at 2.01–2.12 Å
Mg ×8 at 0.2001 0.2344 0.8123; neighbours 6 O at 1.99–2.52 Å
Sn ×8 at 0.3948 0.2518 0.7538; neighbours 6 O at 2.02–2.09 Å
O ×8 at 0.2073 0.8795 0.6795; neighbours 3 Mg at 1.99–2.07 Å, 1 Sn at 2.03 Å
O ×8 at 0.1364 0.5698 0.0664; neighbours 2 Sn at 2.02–2.06 Å, 2 Mg at 2.05–2.52 Å
O ×8 at 0.0767 0.0868 0.9211; neighbours 2 Mg at 2.01–2.46 Å, 2 Sn at 2.05 Å
O ×4 at 0.0000 0.6222 0.8391; neighbours 2 Mg at 2.03–2.12 Å, 2 Sn at 2.09 Å
Volume 130.1 Å³ per formula unit, formation energy -29.97 eV per formula unit

MgSn2O4
Space group P2_1/c (No. 14), 28 atoms in the conventional cell
Cell: a = 3.108 Å, b = 10.656 Å, c = 11.936 Å, β = 103.96 °
Mg ×4 at 0.9339 0.6661 0.6876; neighbours 5 O at 1.97–2.17 Å
Sn ×4 at 0.3202 0.8934 0.5723; neighbours 6 O at 2.04–2.14 Å
Sn ×4 at 0.5543 0.1156 0.1161; neighbours 3 O at 1.99–2.51 Å
O ×4 at 0.5917 0.0560 0.8388; neighbours 2 Mg at 1.97 Å, 1 Sn at 1.99 Å
O ×4 at 0.7845 0.7239 0.0332; neighbours 3 Sn at 2.04–2.51 Å, 1 Mg at 2.14 Å
O ×4 at 0.1595 0.5218 0.9044; neighbours 3 Sn at 2.09–2.14 Å
O ×4 at 0.4646 0.7004 0.2280; neighbours 2 Sn at 2.06–2.08 Å, 2 Mg at 2.14–2.17 Å
Volume 95.9 Å³ per formula unit, formation energy -13.71 eV per formula unit

MgSn4O8
Space group Cm (No. 8), 26 atoms in the conventional cell
Cell: a = 14.903 Å, b = 3.221 Å, c = 10.233 Å, β = 131.87 °
Mg ×2 at 0.0463 0.0000 0.1084; neighbours 2 O at 2.12 Å
Sn ×2 at 0.3316 0.0000 0.5601; neighbours 6 O at 2.04–2.19 Å
Sn ×2 at 0.3138 0.5000 0.2146; neighbours 6 O at 2.03–2.15 Å
Sn ×2 at 0.6334 0.5000 0.8421; neighbours 6 O at 2.06–2.20 Å
Sn ×2 at 0.6157 0.0000 0.4974; neighbours 6 O at 2.06–2.15 Å
O ×2 at 0.6166 0.5000 0.6254; neighbours 3 Sn at 2.06 Å
O ×2 at 0.5147 0.0000 0.7487; neighbours 3 Sn at 2.04–2.09 Å
O ×2 at 0.4301 0.0000 0.3054; neighbours 3 Sn at 2.06 Å
O ×2 at 0.3285 0.5000 0.4269; neighbours 3 Sn at 2.03–2.09 Å
O ×2 at 0.3035 0.5000 0.6581; neighbours 3 Sn at 2.08 Å
O ×2 at 0.1864 0.0000 0.1013; neighbours 1 Mg at 2.14 Å, 3 Sn at 2.15–2.20 Å
O ×2 at 0.6347 0.5000 0.3784; neighbours 1 Mg at 2.12 Å, 3 Sn at 2.15–2.19 Å
O ×2 at 0.7534 0.0000 0.9640; neighbours 3 Sn at 2.07–2.09 Å
Volume 182.8 Å³ per formula unit, formation energy -22.54 eV per formula unit

MgSn2O4
Space group Imma (No. 74), 28 atoms in the conventional cell
Cell: a = 6.174 Å, b = 7.093 Å, c = 8.689 Å
Mg ×4 at 0.0000 0.0000 0.5000; neighbours 6 O at 2.09–2.29 Å
Sn ×4 at 0.5000 0.2500 0.3564; neighbours 4 O at 2.14–2.43 Å
Sn ×4 at 0.2500 0.2500 0.7500; neighbours 6 O at 2.06 Å
O ×8 at 0.7664 0.7500 0.4867; neighbours 2 Sn at 2.06–2.14 Å, 2 Mg at 2.29 Å
O ×8 at 0.5000 0.4417 0.7647; neighbours 3 Sn at 2.06–2.43 Å, 1 Mg at 2.09 Å
Volume 95.1 Å³ per formula unit, formation energy -14.04 eV per formula unit

Mg3SnO4
Space group P4mm (No. 99), 8 atoms in the conventional cell
Cell: a = 4.180 Å, c = 5.381 Å
Mg ×2 at 0.5000 0.0000 0.5392; neighbours 5 O at 2.04–2.18 Å
Mg ×1 at 0.0000 0.0000 0.0389; neighbours 5 O at 2.08–2.19 Å
Sn ×1 at 0.5000 0.5000 0.0168; neighbours 5 O at 2.16–2.21 Å
O ×2 at 0.0000 0.5000 0.9179; neighbours 3 Mg at 2.04–2.19 Å, 2 Sn at 2.16 Å
O ×1 at 0.0000 0.0000 0.4247; neighbours 5 Mg at 2.08–2.18 Å
O ×1 at 0.5000 0.5000 0.6054; neighbours 4 Mg at 2.12 Å, 1 Sn at 2.21 Å
Volume 94.0 Å³ per formula unit, formation energy -18.83 eV per formula unit

MgSn2O4
Space group P-1 (No. 2), 14 atoms in the conventional cell
Cell: a = 3.145 Å, b = 6.687 Å, c = 9.286 Å, α = 99.23 °, β = 96.43 °, γ = 102.64 °
Mg ×2 at 0.4853 0.8422 0.2302; neighbours 6 O at 2.00–2.45 Å
Sn ×2 at 0.7387 0.3917 0.1255; neighbours 6 O at 1.97–2.24 Å
Sn ×2 at 0.8444 0.7768 0.5667; neighbours 4 O at 2.08–2.72 Å
O ×2 at 0.6568 0.4646 0.7617; neighbours 2 Sn at 2.02 Å, 1 Mg at 2.02 Å
O ×2 at 0.6677 0.1477 0.2232; neighbours 3 Sn at 1.97–2.72 Å, 1 Mg at 2.01 Å
O ×2 at 0.1508 0.3117 0.9641; neighbours 3 Sn at 2.15–2.24 Å, 2 Mg at 2.45 Å
O ×2 at 0.0672 0.9026 0.3696; neighbours 2 Mg at 2.00–2.04 Å, 2 Sn at 2.08–2.25 Å
Volume 93.0 Å³ per formula unit, formation energy -13.82 eV per formula unit